## Polymorphs of Ba2Cu3PrO6 (calculated, ±8 kJ/mol)

a) C2, 215.2 Å³ per formula unit, relative energy 241.0 kJ/mol; a = 5.411 Å, b = 5.412 Å, c = 14.922 Å, β = 99.9 °
   Ba (0.564, 0.936, 0.636): 8 O at 2.77–2.79 Å
   Pr (0.500, 0.694, 0.000): 4 O at 2.21 Å
   Cu (0.646, 0.437, 0.801): 2 O at 1.77–1.82 Å
   Cu (0.000, 0.936, 0.500): 4 O at 1.91 Å
   O (0.585, 0.436, 0.680): 1 Cu at 1.77 Å, 4 Ba at 2.78 Å
   O (0.750, 0.686, 0.500): 2 Cu at 1.91 Å, 4 Ba at 2.77 Å
   O (0.710, 0.440, 0.924): 1 Cu at 1.82 Å, 2 Pr at 2.21 Å

b) P4/mmm, 178.4 Å³ per formula unit, relative energy 0.0 kJ/mol; a = 3.882 Å, c = 11.834 Å
   Ba (0.000, 0.000, 0.193): 8 O at 2.79–2.87 Å
   Pr (0.000, 0.000, 0.500): 8 O at 2.46 Å
   Cu (0.500, 0.500, 0.354): 5 O at 1.95–2.39 Å
   Cu (0.500, 0.500, 0.000): 2 O at 1.81 Å
   O (0.500, 0.000, 0.372): 2 Cu at 1.95 Å, 2 Pr at 2.46 Å, 2 Ba at 2.87 Å
   O (0.500, 0.500, 0.153): 2 Cu at 1.81–2.39 Å, 4 Ba at 2.79 Å

---

## Polymorphs of Ba2CuC6O16 (±4 kcal/mol)

a) P1, 362.6 Å³ per formula unit, energy above the lowest 0.0 kcal/mol; a = 6.459 Å, b = 7.403 Å, c = 8.541 Å, α = 91.4 °, β = 103.6 °, γ = 112.9 °
   Ba: 10 to 11 O at 2.55–3.63 Å
   Cu: 4 O at 1.77–1.85 Å
   C: 2 to 3 O at 1.16–1.35 Å
   O: 0 to 1 C at 1.16–1.35 Å, 0 to 2 Ba at 2.55–3.63 Å, 0 to 1 Cu at 1.77–1.85 Å
b) P1, 347.2 Å³ per formula unit, energy above the lowest 7.4 kcal/mol; a = 5.878 Å, b = 8.132 Å, c = 8.284 Å, α = 116.4 °, β = 99.7 °, γ = 91.5 °
   Ba: 10 O at 2.54–3.27 Å
   Cu: 4 O at 1.76–1.88 Å
   C: 2 to 3 O at 1.15–1.32 Å
   O: 0 to 1 C at 1.15–1.32 Å, 0 to 2 Ba at 2.54–3.27 Å, 0 to 1 Cu at 1.76–1.88 Å